Relaxed crystal structure (calculated, from a machine-learned potential, ±0.7 kcal/mol per atom)

### MgTiS3O12
Space group R3 (No. 146), 102 atoms in the conventional cell
Cell: a = 8.323 Å, c = 21.924 Å
Mg ×3 at 0.3333 0.6667 0.0259; neighbours 6 O at 2.00 Å
Mg ×3 at 0.6667 0.3333 0.1878; neighbours 6 O at 2.02 Å
Ti ×3 at 0.3333 0.6667 0.3105; neighbours 6 O at 1.93 Å
Ti ×3 at 0.0000 0.0000 0.1476; neighbours 6 O at 1.93 Å
S ×9 at 0.2782 0.9902 0.2504; neighbours 4 O at 1.43–1.50 Å
S ×9 at 0.9534 0.6236 0.0845; neighbours 4 O at 1.43–1.50 Å
O ×9 at 0.1915 0.9920 0.3065; neighbours 1 S at 1.43 Å, 1 Mg at 2.00 Å
O ×9 at 0.8862 0.4888 0.1327; neighbours 1 S at 1.44 Å, 1 Mg at 2.03 Å
O ×9 at 0.4618 0.3069 0.0272; neighbours 1 S at 1.50 Å, 1 Ti at 1.95 Å
O ×9 at 0.7834 0.8611 0.1995; neighbours 1 S at 1.50 Å, 1 Ti at 1.95 Å
O ×9 at 0.2990 0.4471 0.0740; neighbours 1 S at 1.43 Å, 1 Mg at 2.00 Å
O ×9 at 0.7339 0.5655 0.2357; neighbours 1 S at 1.44 Å, 1 Mg at 2.02 Å
O ×9 at 0.3379 0.8490 0.2549; neighbours 1 S at 1.49 Å, 1 Ti at 1.93 Å
O ×9 at 0.9171 0.7793 0.0985; neighbours 1 S at 1.50 Å, 1 Ti at 1.93 Å
Volume 219.2 Å³ per formula unit, formation energy -810 kcal/mol
Same arrangement of atoms: TiP3TeO12, MgSnS3O12